# Crystal structures (computed, ±0.7 kcal/mol per atom)

### MgPb2WO6
Space group Pnma (No. 62), 40 atoms in the conventional cell
Cell: a = 11.454 Å, b = 7.869 Å, c = 5.713 Å
Mg ×4 at 0.6209 0.7500 0.2474; neighbours 6 O at 2.05–2.24 Å
Pb ×8 at 0.6494 0.4927 0.7083; neighbours 9 O at 2.37–3.04 Å
W ×4 at 0.8876 0.7500 0.7432; neighbours 6 O at 1.80–2.17 Å
O ×4 at 0.2491 0.7500 0.9570; neighbours 1 W at 1.96 Å, 1 Mg at 2.24 Å, 4 Pb at 2.51–2.94 Å
O ×4 at 0.2648 0.7500 0.4684; neighbours 1 Mg at 2.06 Å, 1 W at 2.17 Å, 4 Pb at 2.37–3.04 Å
O ×4 at 0.4899 0.7500 0.9961; neighbours 1 W at 1.80 Å, 1 Mg at 2.08 Å, 2 Pb at 3.01 Å
O ×4 at 0.4974 0.7500 0.5158; neighbours 1 W at 1.86 Å, 1 Mg at 2.09 Å, 4 Pb at 2.85–2.89 Å
O ×8 at 0.8646 0.5095 0.7750; neighbours 1 W at 1.92 Å, 1 Mg at 2.05 Å, 2 Pb at 2.48–2.50 Å
Volume 128.7 Å³ per formula unit, formation energy -469 kcal/mol

---

### KCoF4
Space group P4/nmm (No. 129), 24 atoms in the conventional cell, origin choice 2
Cell: a = 7.563 Å, c = 5.750 Å
K ×2 at 0.2500 0.7500 0.5000; neighbours 12 F at 2.92–3.00 Å
K ×2 at 0.2500 0.2500 0.4313; neighbours 12 F at 2.59–3.40 Å
Co ×4 at 0.5000 0.5000 0.0000; neighbours 6 F at 1.79–1.98 Å
F ×8 at 0.2500 0.5105 0.1022; neighbours 2 Co at 1.98 Å, 2 K at 2.73–2.92 Å
F ×8 at 0.5589 0.5589 0.2918; neighbours 1 Co at 1.79 Å, 4 K at 2.59–3.40 Å
Volume 82.2 Å³ per formula unit, formation energy -341 kcal/mol

---

### Zn3Cr2Ge3O12
Space group Ia-3d (No. 230), 160 atoms in the conventional cell
Cell: a = 11.856 Å
Zn ×24 at 0.6250 0.0000 0.2500; neighbours 4 O at 2.24 Å
Cr ×16 at 0.2500 0.2500 0.2500; neighbours 6 O at 1.96 Å
Ge ×24 at 0.7500 0.1250 0.0000; neighbours 4 O at 1.75 Å
O ×96 at 0.5965 0.1951 0.2221; neighbours 1 Ge at 1.75 Å, 1 Cr at 1.96 Å, 1 Zn at 2.24 Å
Volume 208.3 Å³ per formula unit, formation energy -915 kcal/mol

---

# Crystal structures (±0.05 eV/atom)

### Na3LaP2O8
Space group Pca2_1 (No. 29), 112 atoms in the conventional cell
Cell: a = 13.912 Å, b = 5.335 Å, c = 18.664 Å
Na ×4 at 0.2815 0.0179 0.4927; neighbours 7 O at 2.33–2.92 Å
Na ×4 at 0.5493 0.0066 0.1502; neighbours 8 O at 2.33–2.93 Å
Na ×4 at 0.6323 0.0028 0.3275; neighbours 6 O at 2.28–2.47 Å
Na ×4 at 0.7005 0.5162 0.2287; neighbours 8 O at 2.34–2.97 Å
Na ×4 at 0.5320 0.4604 0.3872; neighbours 7 O at 2.34–3.00 Å
Na ×4 at 0.6167 0.4990 0.0492; neighbours 6 O at 2.30–2.47 Å
La ×4 at 0.8810 0.0642 0.3020; neighbours 10 O at 2.41–3.41 Å
La ×4 at 0.8679 0.4498 0.0757; neighbours 10 O at 2.42–3.38 Å
P ×4 at 0.0217 0.0270 0.4809; neighbours 4 O at 1.53–1.55 Å
P ×4 at 0.2674 0.0148 0.1521; neighbours 4 O at 1.53 Å
P ×4 at 0.9821 0.5254 0.2255; neighbours 4 O at 1.53 Å
P ×4 at 0.7717 0.5341 0.3963; neighbours 4 O at 1.53–1.55 Å
O ×4 at 0.6978 0.3988 0.3495; neighbours 1 P at 1.53 Å, 3 Na at 2.34–2.43 Å, 1 La at 3.24 Å
O ×4 at 0.0294 0.3061 0.2656; neighbours 1 P at 1.54 Å, 4 Na at 2.47–2.74 Å, 1 La at 2.53 Å
O ×4 at 0.6202 0.0955 0.4954; neighbours 1 P at 1.54 Å, 1 Na at 2.33 Å, 1 La at 2.42 Å
O ×4 at 0.7215 0.2030 0.1104; neighbours 1 P at 1.54 Å, 4 Na at 2.43–2.79 Å, 1 La at 2.51 Å
O ×4 at 0.0278 0.3113 0.4971; neighbours 1 P at 1.55 Å, 2 Na at 2.39–2.45 Å, 1 La at 2.43 Å
O ×4 at 0.0539 0.0971 0.0289; neighbours 1 P at 1.53 Å, 3 Na at 2.33–2.42 Å, 1 La at 3.32 Å
O ×4 at 0.5090 0.2281 0.2622; neighbours 1 P at 1.53 Å, 3 Na at 2.42–2.66 Å, 1 La at 2.48 Å
O ×4 at 0.8710 0.4137 0.3843; neighbours 1 P at 1.54 Å, 1 Na at 2.34 Å, 1 La at 2.42 Å
O ×4 at 0.8723 0.4861 0.2248; neighbours 1 P at 1.54 Å, 1 Na at 2.40 Å, 3 La at 2.68–3.41 Å
O ×4 at 0.8773 0.0216 0.1534; neighbours 1 P at 1.54 Å, 1 Na at 2.40 Å, 3 La at 2.71–3.38 Å
O ×4 at 0.2752 0.1844 0.3758; neighbours 1 P at 1.55 Å, 2 Na at 2.36–2.40 Å, 1 La at 2.41 Å
O ×4 at 0.2305 0.0116 0.2296; neighbours 1 P at 1.54 Å, 4 Na at 2.28–2.93 Å, 1 La at 2.52 Å
O ×4 at 0.5178 0.4723 0.1475; neighbours 1 P at 1.54 Å, 4 Na at 2.30–2.97 Å, 1 La at 2.51 Å
O ×4 at 0.4979 0.0127 0.4011; neighbours 1 P at 1.54 Å, 3 Na at 2.32–3.00 Å, 1 La at 2.50 Å
O ×4 at 0.7395 0.7372 0.1164; neighbours 1 P at 1.53 Å, 3 Na at 2.47–2.67 Å, 1 La at 2.47 Å
O ×4 at 0.7479 0.5202 0.4767; neighbours 1 P at 1.54 Å, 3 Na at 2.32–2.92 Å, 1 La at 2.48 Å
Volume 173.2 Å³ per formula unit, formation energy -2.893 eV/atom

### LiFe4P3O12
Space group I-42d (No. 122), 80 atoms in the conventional cell
Cell: a = 6.632 Å, c = 18.790 Å
Li ×4 at 0.5000 0.5000 0.5000; neighbours 4 O at 2.19 Å
Fe ×8 at 0.2500 0.2376 0.3750; neighbours 6 O at 2.01–2.17 Å
Fe ×8 at 0.0000 0.5000 0.5205; neighbours 6 O at 2.10–2.24 Å
P ×4 at 0.5000 0.0000 0.2500; neighbours 4 O at 1.54 Å
P ×8 at 0.7500 0.3483 0.3750; neighbours 4 O at 1.53–1.56 Å
O ×16 at 0.3083 0.0582 0.2913; neighbours 1 P at 1.54 Å, 2 Fe at 2.01–2.12 Å
O ×16 at 0.9371 0.2257 0.3560; neighbours 1 P at 1.53 Å, 2 Fe at 2.11–2.24 Å
O ×16 at 0.2817 0.5067 0.3103; neighbours 1 P at 1.56 Å, 2 Fe at 2.10–2.17 Å, 1 Li at 2.19 Å
Volume 206.6 Å³ per formula unit, formation energy -2.202 eV/atom

### Li2VF6
Space group Pna2_1 (No. 33), 36 atoms in the conventional cell
Cell: a = 9.351 Å, b = 8.404 Å, c = 4.925 Å
Li ×4 at 0.8967 0.4468 0.4967; neighbours 6 F at 1.87–2.31 Å
Li ×4 at 0.8965 0.8790 0.0159; neighbours 6 F at 1.88–2.19 Å
V ×4 at 0.8644 0.2436 0.9977; neighbours 6 F at 1.78–1.89 Å
F ×4 at 0.9829 0.0994 0.8448; neighbours 1 V at 1.81 Å, 2 Li at 1.98–2.19 Å
F ×4 at 0.9809 0.2521 0.3116; neighbours 2 Li at 1.88–2.03 Å, 1 V at 1.89 Å
F ×4 at 0.9764 0.4057 0.8438; neighbours 2 Li at 1.87–1.90 Å, 1 V at 1.88 Å
F ×4 at 0.7649 0.0687 0.1213; neighbours 1 V at 1.84 Å, 2 Li at 1.93–2.08 Å
F ×4 at 0.7513 0.2568 0.6953; neighbours 1 V at 1.83 Å, 2 Li at 1.93–2.31 Å
F ×4 at 0.7434 0.8820 0.6781; neighbours 1 V at 1.78 Å, 2 Li at 2.12–2.19 Å
Volume 96.8 Å³ per formula unit, formation energy -3.068 eV/atom

### CsP4N7
Space group Pnma (No. 62), 48 atoms in the conventional cell
Cell: a = 9.948 Å, b = 12.408 Å, c = 4.697 Å
Cs ×4 at 0.8548 0.2500 0.2213; neighbours 16 N at 2.99–3.79 Å
P ×8 at 0.5887 0.1294 0.7158; neighbours 4 N at 1.58–1.74 Å
P ×8 at 0.8430 0.9998 0.7233; neighbours 4 N at 1.57–1.72 Å
N ×4 at 0.6233 0.2500 0.7947; neighbours 2 P at 1.58 Å, 4 Cs at 3.05–3.61 Å
N ×8 at 0.6158 0.1051 0.3876; neighbours 2 P at 1.57–1.59 Å, 2 Cs at 3.08–3.20 Å
N ×8 at 0.9418 0.0972 0.6790; neighbours 2 P at 1.57–1.59 Å, 2 Cs at 2.99–3.29 Å
N ×8 at 0.7015 0.0451 0.8890; neighbours 3 P at 1.70–1.74 Å, 2 Cs at 3.35–3.79 Å
Volume 144.9 Å³ per formula unit, formation energy -0.544 eV/atom

### PdRhN10O10
Space group P1 (No. 1), 44 atoms in the conventional cell
Cell: a = 7.881 Å, b = 9.002 Å, c = 9.290 Å, α = 89.96 °, β = 86.15 °, γ = 89.76 °
Pd ×1 at 0.8329 0.7529 0.4132; neighbours 2 O at 2.14 Å, 2 N at 2.21 Å
Pd ×1 at 0.1624 0.2522 0.5915; neighbours 2 O at 2.14 Å, 2 N at 2.21–2.23 Å
Rh ×1 at 0.6099 0.2507 0.7452; neighbours 5 N at 1.70–2.15 Å, 1 O at 2.34 Å
Rh ×1 at 0.3867 0.7493 0.2596; neighbours 5 N at 1.70–2.15 Å, 1 O at 2.34 Å
N ×1 at 0.3893 0.2473 0.0451; neighbours 2 O at 1.17–1.21 Å
N ×1 at 0.6008 0.7475 0.9532; neighbours 2 O at 1.18–1.21 Å
N ×1 at 0.4737 0.4338 0.6578; neighbours 2 O at 1.22–1.26 Å, 1 Rh at 2.15 Å
N ×1 at 0.5261 0.9341 0.3385; neighbours 2 O at 1.22–1.26 Å, 1 Rh at 2.15 Å
N ×1 at 0.5412 0.5639 0.3139; neighbours 2 O at 1.21–1.25 Å, 1 Rh at 2.14 Å
N ×1 at 0.4635 0.0653 0.6815; neighbours 2 O at 1.21–1.25 Å, 1 Rh at 2.14 Å
N ×1 at 0.7349 0.4058 0.8634; neighbours 2 O at 1.22 Å, 1 Rh at 2.07 Å
N ×1 at 0.2528 0.9036 0.1463; neighbours 2 O at 1.22 Å, 1 Rh at 2.07 Å
N ×1 at 0.2416 0.5982 0.1574; neighbours 2 O at 1.22 Å, 1 Rh at 2.05 Å
N ×1 at 0.7498 0.0992 0.8534; neighbours 2 O at 1.22 Å, 1 Rh at 2.05 Å
N ×1 at 0.0984 0.7469 0.7455; neighbours 1 N at 1.10 Å
N ×1 at 0.9001 0.2469 0.2549; neighbours 1 N at 1.10 Å
N ×1 at 0.9752 0.9432 0.4944; neighbours 1 N at 1.10 Å, 1 Pd at 2.21 Å
N ×1 at 0.0144 0.4438 0.5177; neighbours 1 N at 1.10 Å, 1 Pd at 2.21 Å
N ×1 at 0.0269 0.0535 0.5149; neighbours 1 N at 1.10 Å, 1 Pd at 2.23 Å
N ×1 at 0.9635 0.5548 0.4972; neighbours 1 N at 1.10 Å, 1 Pd at 2.22 Å
N ×1 at 0.2210 0.7435 0.7951; neighbours 1 N at 1.10 Å
N ×1 at 0.8880 0.2516 0.1380; neighbours 1 N at 1.10 Å
N ×1 at 0.7406 0.2445 0.5918; neighbours 1 Rh at 1.70 Å
N ×1 at 0.2634 0.7426 0.4172; neighbours 1 Rh at 1.70 Å
O ×1 at 0.2867 0.2472 0.1429; neighbours 1 N at 1.17 Å
O ×1 at 0.7042 0.7483 0.8560; neighbours 1 N at 1.18 Å
O ×1 at 0.3772 0.2551 0.9158; neighbours 1 N at 1.21 Å, 1 Rh at 2.34 Å
O ×1 at 0.6122 0.7561 0.0826; neighbours 1 N at 1.21 Å, 1 Rh at 2.34 Å
O ×1 at 0.5570 0.5449 0.6307; neighbours 1 N at 1.22 Å
O ×1 at 0.4433 0.0466 0.3631; neighbours 1 N at 1.22 Å
O ×1 at 0.4695 0.4454 0.3270; neighbours 1 N at 1.21 Å
O ×1 at 0.5401 0.9493 0.6629; neighbours 1 N at 1.21 Å
O ×1 at 0.3163 0.4380 0.6424; neighbours 1 N at 1.26 Å, 1 Pd at 2.14 Å
O ×1 at 0.6843 0.9382 0.3494; neighbours 1 N at 1.26 Å, 1 Pd at 2.14 Å
O ×1 at 0.6985 0.5715 0.3223; neighbours 1 N at 1.25 Å, 1 Pd at 2.15 Å
O ×1 at 0.3060 0.0698 0.6722; neighbours 1 N at 1.25 Å, 1 Pd at 2.15 Å
O ×1 at 0.6588 0.4453 0.9757; neighbours 1 N at 1.22 Å
O ×1 at 0.3221 0.9434 0.0314; neighbours 1 N at 1.22 Å
O ×1 at 0.3075 0.5551 0.0419; neighbours 1 N at 1.22 Å
O ×1 at 0.6763 0.0537 0.9650; neighbours 1 N at 1.22 Å
O ×1 at 0.8754 0.4479 0.8197; neighbours 1 N at 1.22 Å
O ×1 at 0.1132 0.9447 0.1950; neighbours 1 N at 1.22 Å
O ×1 at 0.1015 0.5609 0.2079; neighbours 1 N at 1.22 Å
O ×1 at 0.8930 0.0633 0.8095; neighbours 1 N at 1.22 Å
Volume 328.8 Å³ per formula unit, formation energy 0.151 eV/atom

### Rb2PtC4N4Cl2
Space group P-1 (No. 2), 26 atoms in the conventional cell
Cell: a = 6.671 Å, b = 9.218 Å, c = 9.563 Å, α = 90.32 °, β = 103.48 °, γ = 107.21 °
Rb ×2 at 0.1241 0.8173 0.4230; neighbours 7 N at 2.95–3.78 Å, 3 Cl at 3.43–3.46 Å
Rb ×2 at 0.2930 0.6617 0.9537; neighbours 5 N at 2.97–3.19 Å, 3 Cl at 3.28–3.74 Å
Pt ×1 at 0.0000 0.0000 0.0000; neighbours 4 C at 2.00 Å, 2 Cl at 2.34 Å
Pt ×1 at 0.5000 0.5000 0.5000; neighbours 4 C at 2.01 Å, 2 Cl at 2.33 Å
C ×2 at 0.9350 0.0817 0.1738; neighbours 1 N at 1.16 Å, 1 Pt at 2.01 Å
C ×2 at 0.8499 0.7896 0.0447; neighbours 1 N at 1.16 Å, 1 Pt at 2.00 Å
C ×2 at 0.7154 0.5009 0.6859; neighbours 1 N at 1.16 Å, 1 Pt at 2.01 Å
C ×2 at 0.6112 0.7264 0.4919; neighbours 1 N at 1.16 Å, 1 Pt at 2.01 Å
N ×2 at 0.8931 0.1281 0.2728; neighbours 1 C at 1.16 Å, 3 Rb at 2.98–3.78 Å
N ×2 at 0.7589 0.6692 0.0721; neighbours 1 C at 1.16 Å, 3 Rb at 2.97–3.64 Å
N ×2 at 0.8382 0.4904 0.7907; neighbours 1 C at 1.16 Å, 3 Rb at 3.00–3.59 Å
N ×2 at 0.6650 0.8569 0.4814; neighbours 1 C at 1.16 Å, 3 Rb at 2.95–3.43 Å
Cl ×2 at 0.6706 0.0131 0.8566; neighbours 1 Pt at 2.34 Å, 3 Rb at 3.41–3.74 Å
Cl ×2 at 0.7453 0.4645 0.3760; neighbours 1 Pt at 2.33 Å, 3 Rb at 3.28–3.44 Å
Volume 272.2 Å³ per formula unit, formation energy -0.313 eV/atom